Crystal structures (computed, from a machine-learned potential, ±0.05 eV/atom)

### Zr2Co12P7
Space group P-6 (No. 174), 21 atoms in the conventional cell
Cell: a = 8.896 Å, c = 3.534 Å
Zr ×1 at 0.3333 0.6667 0.0000; neighbours 6 P at 2.77 Å, 12 Co at 2.90–3.16 Å, 2 Zr at 3.53 Å
Zr ×1 at 0.6667 0.3333 0.5000; neighbours 6 P at 2.76 Å, 12 Co at 2.86–3.37 Å, 2 Zr at 3.53 Å
Co ×3 at 0.4374 0.0625 0.0000; neighbours 4 P at 2.17–2.31 Å, 5 Co at 2.52–2.69 Å, 3 Zr at 2.86–3.16 Å
Co ×3 at 0.3856 0.4385 0.5000; neighbours 4 P at 2.19–2.27 Å, 5 Co at 2.52–2.62 Å, 3 Zr at 2.90–3.08 Å
Co ×3 at 0.1589 0.2771 0.0000; neighbours 4 P at 2.14–2.24 Å, 7 Co at 2.52–2.66 Å, 1 Zr at 3.01 Å
Co ×3 at 0.2291 0.0984 0.5000; neighbours 5 P at 2.24–2.50 Å, 9 Co at 2.62–3.07 Å, 1 Zr at 3.37 Å
P ×3 at 0.1181 0.4072 0.5000; neighbours 7 Co at 2.19–2.31 Å, 2 Zr at 2.77 Å
P ×1 at 0.0000 0.0000 0.0000; neighbours 9 Co at 2.14–2.50 Å
P ×3 at 0.4107 0.2922 0.0000; neighbours 7 Co at 2.17–2.43 Å, 2 Zr at 2.76 Å
Volume 242.2 Å³ per formula unit, formation energy -0.806 eV/atom
Same arrangement of atoms: Ti2Co12P7, Er2Fe12P7, Ca2Co12P7, Sc2Ru12P7

### Mo2C3N6
Space group C2/m (No. 12), 22 atoms in the conventional cell
Cell: a = 13.303 Å, b = 3.061 Å, c = 5.156 Å, β = 97.60 °
Mo ×4 at 0.1316 0.0000 0.0593; neighbours 7 N at 2.13–2.28 Å
C ×4 at 0.3277 0.0000 0.4146; neighbours 2 N at 1.20–1.26 Å
C ×2 at 0.5000 0.5000 0.5000; neighbours 2 N at 1.24 Å
N ×4 at 0.1559 0.5000 0.3504; neighbours 1 C at 1.20 Å, 2 Mo at 2.14 Å
N ×4 at 0.1967 0.5000 0.8295; neighbours 1 C at 1.26 Å, 3 Mo at 2.18–2.28 Å
N ×4 at 0.0118 0.0000 0.7417; neighbours 1 C at 1.24 Å, 2 Mo at 2.13–2.28 Å
Volume 104.0 Å³ per formula unit, formation energy 0.387 eV/atom

### LiVF4
Space group Imma (No. 74), 24 atoms in the conventional cell
Cell: a = 5.994 Å, b = 9.297 Å, c = 5.275 Å
Li ×4 at 0.5000 0.0000 0.5000; neighbours 6 F at 2.05–2.32 Å
V ×4 at 0.7500 0.2500 0.2500; neighbours 6 F at 1.87–1.99 Å
F ×8 at 0.7500 0.0484 0.2500; neighbours 1 V at 1.87 Å, 2 Li at 2.05 Å
F ×4 at 0.0000 0.2500 0.4813; neighbours 2 V at 1.93 Å
F ×4 at 0.0000 0.2500 0.0016; neighbours 2 V at 1.99 Å, 2 Li at 2.32 Å
Volume 73.5 Å³ per formula unit, formation energy -3.086 eV/atom

### ScCu2Ag
Space group I4/mmm (No. 139), 8 atoms in the conventional cell
Cell: a = 4.106 Å, c = 7.263 Å
Sc ×2 at 0.5000 0.5000 0.5000; neighbours 8 Cu at 2.74 Å, 6 Ag at 2.90–3.63 Å, 4 Sc at 4.11 Å
Cu ×4 at 0.5000 0.0000 0.2500; neighbours 4 Ag at 2.74 Å, 4 Sc at 2.74 Å, 4 Cu at 2.90 Å
Ag ×2 at 0.5000 0.5000 0.0000; neighbours 8 Cu at 2.74 Å, 6 Sc at 2.90–3.63 Å
Volume 61.2 Å³ per formula unit, formation energy -0.138 eV/atom
Same arrangement of atoms: LiScPt2

### Sr2NbSbO6
Space group Fm-3m (No. 225), 40 atoms in the conventional cell
Cell: a = 8.359 Å
Sr ×8 at 0.7500 0.2500 0.7500; neighbours 12 O at 2.96 Å
Nb ×4 at 0.5000 0.5000 0.0000; neighbours 6 O at 1.97 Å
Sb ×4 at 0.0000 0.0000 0.5000; neighbours 6 O at 2.21 Å
O ×24 at 0.7356 0.0000 0.5000; neighbours 1 Nb at 1.97 Å, 1 Sb at 2.21 Å, 4 Sr at 2.96 Å
Volume 146.0 Å³ per formula unit, formation energy -2.595 eV/atom
Same arrangement of atoms: K2AgYBr6, Cs2NaSbI6, Eu2TmTaO6, K2AgPrBr6

### SrCaSmNbO6
Space group F-43m (No. 216), 40 atoms in the conventional cell
Cell: a = 8.382 Å
Sr ×4 at 0.5000 0.5000 0.5000; neighbours 12 O at 2.97 Å
Ca ×4 at 0.5000 0.5000 0.0000; neighbours 12 O at 2.97 Å
Sm ×4 at 0.2500 0.7500 0.2500; neighbours 6 O at 2.23 Å
Nb ×4 at 0.2500 0.2500 0.2500; neighbours 6 O at 1.97 Å
O ×24 at 0.4845 0.2500 0.2500; neighbours 1 Nb at 1.97 Å, 1 Sm at 2.23 Å, 2 Sr at 2.97 Å, 2 Ca at 2.97 Å
Volume 147.2 Å³ per formula unit, formation energy -3.181 eV/atom
Same arrangement of atoms: CaLaCrBiO6, CaEuAlBiO6, BaLaMnMoO6, KLaYSbO6

### Co5Cu3La7SmO24
Space group P1 (No. 1), 40 atoms in the conventional cell
Cell: a = 7.569 Å, b = 7.570 Å, c = 7.882 Å, α = 89.65 °, β = 89.94 °, γ = 89.88 °
La ×1 at 0.7493 0.7358 0.2649; neighbours 12 O at 2.42–3.13 Å
La ×1 at 0.2466 0.7692 0.2416; neighbours 12 O at 2.41–3.20 Å
La ×1 at 0.7530 0.7411 0.7635; neighbours 12 O at 2.41–3.20 Å
La ×1 at 0.2500 0.7618 0.7312; neighbours 12 O at 2.42–3.24 Å
La ×1 at 0.2466 0.2593 0.2351; neighbours 12 O at 2.41–3.19 Å
La ×1 at 0.7536 0.2373 0.7589; neighbours 12 O at 2.40–3.07 Å
La ×1 at 0.2510 0.2605 0.7335; neighbours 12 O at 2.42–3.18 Å
Sm ×1 at 0.7504 0.2317 0.2802; neighbours 11 O at 2.36–3.26 Å
Co ×1 at 0.9980 0.0030 0.0013; neighbours 6 O at 1.87–1.95 Å
Co ×1 at 0.5013 0.0028 0.0014; neighbours 6 O at 1.86–1.95 Å
Co ×1 at 0.9988 0.4988 0.0008; neighbours 6 O at 1.88–1.95 Å
Co ×1 at 0.5015 0.4988 0.0018; neighbours 6 O at 1.94–2.08 Å
Co ×1 at 0.5016 0.4979 0.4985; neighbours 6 O at 1.87–1.94 Å
Cu ×1 at 0.9995 0.9994 0.4999; neighbours 6 O at 1.92–2.11 Å
Cu ×1 at 0.5004 0.9989 0.5000; neighbours 6 O at 1.90–2.12 Å
Cu ×1 at 0.9998 0.4989 0.4978; neighbours 6 O at 1.91–2.14 Å
O ×1 at 0.9587 0.7515 0.0329; neighbours 2 Co at 1.94 Å, 4 La at 2.42–3.24 Å
O ×1 at 0.5355 0.7543 0.0260; neighbours 2 Co at 1.91–1.96 Å, 4 La at 2.49–3.18 Å
O ×1 at 0.0319 0.7480 0.4753; neighbours 2 Cu at 1.91–1.93 Å, 4 La at 2.46–3.10 Å
O ×1 at 0.4643 0.7419 0.4700; neighbours 1 Co at 1.88 Å, 1 Cu at 1.98 Å, 4 La at 2.45–3.18 Å
O ×1 at 0.0428 0.2503 0.9662; neighbours 2 Co at 1.92 Å, 3 La at 2.42–2.73 Å
O ×1 at 0.4621 0.2477 0.9727; neighbours 2 Co at 1.89–1.94 Å, 3 La at 2.47–2.78 Å, 1 Sm at 3.26 Å
O ×1 at 0.9636 0.2504 0.5193; neighbours 2 Cu at 1.91–1.93 Å, 3 La at 2.47–3.10 Å, 1 Sm at 2.49 Å
O ×1 at 0.5416 0.2554 0.5242; neighbours 1 Co at 1.87 Å, 1 Cu at 1.98 Å, 3 La at 2.45–3.19 Å, 1 Sm at 2.50 Å
O ×1 at 0.0250 0.0282 0.2355; neighbours 1 Co at 1.87 Å, 1 Cu at 2.10 Å, 3 La at 2.43–3.05 Å, 1 Sm at 2.61 Å
O ×1 at 0.4733 0.0269 0.2351; neighbours 1 Co at 1.86 Å, 1 Cu at 2.11 Å, 3 La at 2.46–3.04 Å, 1 Sm at 2.64 Å
O ×1 at 0.9693 0.9776 0.7660; neighbours 1 Co at 1.88 Å, 1 Cu at 2.11 Å, 4 La at 2.43–3.03 Å
O ×1 at 0.5316 0.9791 0.7663; neighbours 1 Co at 1.88 Å, 1 Cu at 2.12 Å, 4 La at 2.46–3.01 Å
O ×1 at 0.9565 0.4620 0.2332; neighbours 1 Co at 1.88 Å, 1 Cu at 2.13 Å, 1 Sm at 2.37 Å, 3 La at 2.61–3.20 Å
O ×1 at 0.5420 0.4664 0.2581; neighbours 2 Co at 1.94–2.06 Å, 1 Sm at 2.38 Å, 3 La at 2.58–3.20 Å
O ×1 at 0.0346 0.5271 0.7656; neighbours 1 Co at 1.88 Å, 1 Cu at 2.14 Å, 4 La at 2.43–3.06 Å
O ×1 at 0.4662 0.5227 0.7405; neighbours 2 Co at 1.94–2.08 Å, 4 La at 2.44–3.07 Å
O ×1 at 0.7500 0.0530 0.0362; neighbours 2 Co at 1.93 Å, 1 Sm at 2.36 Å, 3 La at 2.59–3.20 Å
O ×1 at 0.2494 0.9580 0.9727; neighbours 2 Co at 1.95 Å, 4 La at 2.42–3.09 Å
O ×1 at 0.7489 0.9730 0.4715; neighbours 2 Cu at 1.90–1.92 Å, 3 La at 2.43–3.03 Å, 1 Sm at 2.46 Å
O ×1 at 0.2511 0.0279 0.5234; neighbours 2 Cu at 1.91–1.93 Å, 4 La at 2.42–2.97 Å
O ×1 at 0.7546 0.4756 0.9581; neighbours 2 Co at 1.89–1.95 Å, 3 La at 2.40–3.13 Å, 1 Sm at 3.13 Å
O ×1 at 0.2445 0.5294 0.0412; neighbours 2 Co at 1.90–1.98 Å, 4 La at 2.41–3.18 Å
O ×1 at 0.7434 0.5377 0.5302; neighbours 1 Co at 1.87 Å, 1 Cu at 1.98 Å, 3 La at 2.41–2.89 Å, 1 Sm at 3.05 Å
O ×1 at 0.2576 0.4611 0.4694; neighbours 1 Co at 1.88 Å, 1 Cu at 1.98 Å, 4 La at 2.41–3.08 Å
Volume 451.6 Å³ per formula unit, formation energy -2.429 eV/atom

### ReI3
Space group P2_1/m (No. 11), 24 atoms in the conventional cell
Cell: a = 8.750 Å, b = 11.287 Å, c = 9.177 Å, β = 110.26 °
Re ×2 at 0.8187 0.2500 0.1310; neighbours 2 Re at 2.45 Å, 4 I at 2.58–2.73 Å
Re ×4 at 0.8276 0.1390 0.3627; neighbours 2 Re at 2.45–2.51 Å, 5 I at 2.63–2.93 Å
I ×4 at 0.4820 0.5913 0.6938; neighbours 1 Re at 2.63 Å
I ×4 at 0.8450 0.5900 0.5179; neighbours 2 Re at 2.75–2.93 Å
I ×2 at 0.8942 0.7500 0.8941; neighbours 1 Re at 2.60 Å
I ×4 at 0.8202 0.0085 0.1094; neighbours 2 Re at 2.73 Å
I ×2 at 0.4739 0.7500 0.0694; neighbours 1 Re at 2.58 Å
I ×2 at 0.8501 0.2500 0.6345; neighbours 2 Re at 2.74 Å
Volume 141.7 Å³ per formula unit, formation energy -0.032 eV/atom

Crystal structure (±3 kJ/mol per atom)

K4BaV6O18
Space group R3c (No. 161), 174 atoms in the conventional cell
Cell: a = 13.466 Å, c = 18.659 Å
K ×6 at 0.3333 0.6667 0.1657; neighbours 6 O at 2.82–2.90 Å
K ×18 at 0.9175 0.2458 0.1685; neighbours 9 O at 2.72–3.20 Å
Ba ×6 at 0.3333 0.6667 0.9308; neighbours 12 O at 2.74–3.20 Å
V ×18 at 0.4681 0.3944 0.1857; neighbours 4 O at 1.65–1.79 Å
V ×18 at 0.5086 0.6064 0.3107; neighbours 4 O at 1.64–1.80 Å
O ×18 at 0.0151 0.3385 0.3136; neighbours 2 V at 1.79 Å, 2 K at 3.00–3.20 Å
O ×18 at 0.1968 0.7734 0.9555; neighbours 1 V at 1.65 Å, 2 K at 2.78–2.80 Å, 1 Ba at 2.88 Å
O ×18 at 0.4588 0.4854 0.2515; neighbours 2 V at 1.78 Å, 1 K at 2.94 Å
O ×18 at 0.5095 0.3064 0.2178; neighbours 1 V at 1.65 Å, 2 K at 2.90–2.92 Å, 1 Ba at 2.98 Å
O ×18 at 0.1125 0.2252 0.2219; neighbours 1 V at 1.65 Å, 2 K at 2.72–2.95 Å, 1 Ba at 2.74 Å
O ×18 at 0.4746 0.7023 0.2857; neighbours 1 V at 1.64 Å, 2 K at 2.82–2.84 Å, 1 Ba at 3.20 Å
Volume 488.4 Å³ per formula unit, formation energy -7063 kJ/mol